Relaxed crystal structure (computed, machine-learned potential, ±0.7 kcal/mol per atom)

### SrEuInHfO6
Space group F-43m (No. 216), 40 atoms in the conventional cell
Cell: a = 8.189 Å
Sr ×4 at 0.7500 0.2500 0.7500; neighbours 12 O at 2.90 Å
Eu ×4 at 0.7500 0.2500 0.2500; neighbours 12 O at 2.90 Å
Hf ×4 at 0.5000 0.5000 0.0000; neighbours 6 O at 2.02 Å
In ×4 at 0.0000 0.0000 0.5000; neighbours 6 O at 2.07 Å
O ×24 at 0.2529 0.0000 0.5000; neighbours 1 Hf at 2.02 Å, 1 In at 2.07 Å, 2 Eu at 2.90 Å, 2 Sr at 2.90 Å
Volume 137.3 Å³ per formula unit, formation energy -677 kcal/mol
Same arrangement of atoms: NaCaCeFeO6, KPrYNbO6, KZnNdWO6, BaEuBiTiO6